Reaction energies between solids at 0 K (calculated, machine-learned potential)

MgBr2 + CdSe ⟶ MgSe + CdBr2
Formation energies (eV): MgBr2 −5.306; CdSe −1.506; MgSe −3.044; CdBr2 −3.164.
ΔE = 1×(−3.044) + 1×(−3.164) − 1×(−5.306) − 1×(−1.506) ≈ 0.60 ± 0.15 eV

3 MgO + Y2Te3 ⟶ 3 MgTe + Y2O3
Formation energies (eV): MgO −6.257; Y2Te3 −8.413; MgTe −2.151; Y2O3 −19.940.
ΔE = 3×(−2.151) + 1×(−19.940) − 3×(−6.257) − 1×(−8.413) ≈ 0.79 ± 0.3 eV

3 ZnS + 2 ScF3 ⟶ 3 ZnF2 + Sc2S3
Formation energies (eV): ZnS −2.093; ScF3 −17.129; ZnF2 −8.007; Sc2S3 −11.074.
ΔE = 3×(−8.007) + 1×(−11.074) − 3×(−2.093) − 2×(−17.129) ≈ 5.44 ± 0.3 eV

2 Cd3N2 + 3 ZrSe2 ⟶ 6 CdSe + Zr3N4
Formation energies (eV): Cd3N2 2.368; ZrSe2 −4.563; CdSe −1.506; Zr3N4 −11.784.
ΔE = 6×(−1.506) + 1×(−11.784) − 2×(2.368) − 3×(−4.563) ≈ −11.87 ± 0.6 eV

2 Y2S3 + 3 HfBr4 ⟶ 4 YBr3 + 3 HfS2
Formation energies (eV): Y2S3 −12.183; HfBr4 −7.345; YBr3 −8.644; HfS2 −5.339.
ΔE = 4×(−8.644) + 3×(−5.339) − 2×(−12.183) − 3×(−7.345) ≈ −4.19 ± 0.6 eV

2 ZnO + HfS2 ⟶ 2 ZnS + HfO2
Formation energies (eV): ZnO −3.65; HfS2 −5.34; ZnS −2.09; HfO2 −11.63.
ΔE = 2×(−2.09) + 1×(−11.63) − 2×(−3.65) − 1×(−5.34) = −3.17 ± 0.16 eV

MgTe + CaSe ⟶ MgSe + CaTe
Formation energies (eV): MgTe −2.15; CaSe −4.63; MgSe −3.04; CaTe −3.79.
ΔE = 1×(−3.04) + 1×(−3.79) − 1×(−2.15) − 1×(−4.63) = −0.05 ± 0.12 eV

Ag2S + MgO ⟶ Ag2O + MgS
Formation energies (eV): Ag2S −0.309; MgO −6.257; Ag2O −0.361; MgS −3.491.
ΔE = 1×(−0.361) + 1×(−3.491) − 1×(−0.309) − 1×(−6.257) ≈ 2.71 ± 0.11 eV

3 MgBr2 + 2 NdN ⟶ Mg3N2 + 2 NdBr3   25 ± 40 kJ/mol
Y2Te3 + 2 LaF3 ⟶ 2 YF3 + La2Te3   -90 ± 40 kJ/mol
3 SrF2 + Lu2Se3 ⟶ 3 SrSe + 2 LuF3   -27 ± 40 kJ/mol
ScF3 + YN ⟶ ScN + YF3   -122 ± 20 kJ/mol
2 RbBr + MgI2 ⟶ 2 RbI + MgBr2   -34 ± 5 kJ/mol
Na2Se + Cs2O ⟶ Na2O + Cs2Se   -82 ± 17 kJ/mol
3 BaCl2 + Sc2O3 ⟶ 3 BaO + 2 ScCl3   957 ± 20 kJ/mol
BaF2 + ZnSe ⟶ BaSe + ZnF2   157 ± 14 kJ/mol
MgI2 + CaF2 ⟶ MgF2 + CaI2   -65 ± 4 kJ/mol
CaBr2 + SrCl2 ⟶ CaCl2 + SrBr2   -2 ± 4 kJ/mol

MgBr2 + ZnF2 = MgF2 + ZnBr2   -1.69 ± 0.04 eV
2 AlBr3 + Nd2Te3 = Al2Te3 + 2 NdBr3   -1.35 ± 0.4 eV
2 NaCl + K2Te = Na2Te + 2 KCl   -0.27 ± 0.2 eV

3 MgBr2 + 2 LaF3 → 3 MgF2 + 2 LaBr3   -167 ± 12 kJ/mol
2 MgS + HfF4 → 2 MgF2 + HfS2   -155 ± 20 kJ/mol
3 NaCl + GdBr3 → 3 NaBr + GdCl3   -32 ± 7 kJ/mol
3 Na2O + Sc2Se3 → 3 Na2Se + Sc2O3   -832 ± 40 kJ/mol

MgBr2 + BaSe ⟶ MgSe + BaBr2   -0.70 ± 0.15 eV
2 Ag3N + Y2S3 ⟶ 3 Ag2S + 2 YN   -3.06 ± 0.4 eV
3 Li2O + 2 LuBr3 ⟶ 6 LiBr + Lu2O3   -6.70 ± 0.3 eV
4 RbBr + HfI4 ⟶ 4 RbI + HfBr4   0.08 ± 0.09 eV
Na2S + 2 AgF ⟶ 2 NaF + Ag2S   -4.17 ± 0.16 eV
3 BaTe + 2 YI3 ⟶ 3 BaI2 + Y2Te3   -1.69 ± 0.4 eV

MgBr2 + CdS -> MgS + CdBr2   6 ± 3 kcal/mol
3 SrBr2 + Al2Te3 -> 3 SrTe + 2 AlBr3   57 ± 10 kcal/mol

Lowest-energy products of mixtures of solids, 0 K

MgBr2 + Ru: no products of lower energy found

PdBr2 + SbBr3: no products of lower energy found

Bond lengths by coordination number

| bond | neighbours | average length, median (Å) | average length, middle 80% (Å) | crystals | example |
| --- | --- | --- | --- | --- | --- |
| Mg(II)–Br | 6 | 2.65 | 2.65–2.66 | 5 | CsMgBr3 |
| Ca(II)–Br | 6 | 2.87 | 2.81–2.88 | 11 | RbCaBr3 |
| Sr(II)–Br | 6 | 3.01 | 2.95–3.02 | 4 | CsSrBr3 |